Crystal structures (computed, ±0.05 eV per atom)

Pr2NiCuAl2
Space group Pm (No. 6), 18 atoms in the conventional cell
Cell: a = 7.075 Å, b = 4.106 Å, c = 12.261 Å, β = 90.00 °
Pr ×1 at 0.0823 0.0000 0.5051; neighbours 3 Ni at 2.91–2.96 Å, 2 Cu at 2.98 Å, 6 Al at 3.25–3.31 Å, 6 Pr at 3.58–4.11 Å
Pr ×1 at 0.5836 0.0000 0.9987; neighbours 1 Ni at 2.94 Å, 4 Cu at 2.96 Å, 6 Al at 3.27–3.28 Å, 6 Pr at 3.70–4.11 Å
Pr ×1 at 0.2022 0.0000 0.7887; neighbours 3 Ni at 2.92–2.95 Å, 2 Cu at 2.98 Å, 6 Al at 3.24–3.30 Å, 6 Pr at 3.58–4.11 Å
Pr ×1 at 0.7091 0.0000 0.2926; neighbours 1 Ni at 2.95 Å, 4 Cu at 2.96 Å, 6 Al at 3.28 Å, 6 Pr at 3.68–4.11 Å
Pr ×1 at 0.7148 0.0000 0.7068; neighbours 3 Ni at 2.92–2.95 Å, 2 Cu at 2.99 Å, 6 Al at 3.24–3.31 Å, 6 Pr at 3.59–4.11 Å
Pr ×1 at 0.2079 0.0000 0.2084; neighbours 1 Ni at 2.96 Å, 4 Cu at 2.96 Å, 6 Al at 3.27 Å, 6 Pr at 3.68–4.11 Å
Al ×1 at 0.7264 0.5000 0.5017; neighbours 3 Ni at 2.60–2.80 Å, 2 Al at 2.77 Å, 1 Cu at 2.82 Å, 6 Pr at 3.25–3.29 Å
Al ×1 at 0.2243 0.5000 0.9995; neighbours 2 Ni at 2.60 Å, 2 Al at 2.75 Å, 2 Cu at 2.82 Å, 6 Pr at 3.27–3.30 Å
Al ×1 at 0.3853 0.5000 0.6133; neighbours 3 Ni at 2.60–2.81 Å, 2 Al at 2.76–2.77 Å, 1 Cu at 2.80 Å, 6 Pr at 3.24–3.31 Å
Al ×1 at 0.8873 0.5000 0.1115; neighbours 2 Ni at 2.60 Å, 2 Al at 2.75–2.77 Å, 2 Cu at 2.82–2.85 Å, 6 Pr at 3.28 Å
Al ×1 at 0.8882 0.5000 0.8855; neighbours 3 Ni at 2.61–2.79 Å, 2 Al at 2.76 Å, 1 Cu at 2.83 Å, 6 Pr at 3.24–3.28 Å
Al ×1 at 0.3880 0.5000 0.3884; neighbours 2 Ni at 2.60 Å, 2 Al at 2.76 Å, 2 Cu at 2.81–2.84 Å, 6 Pr at 3.27–3.31 Å
Cu ×1 at 0.5007 0.5000 0.1664; neighbours 3 Al at 2.82–2.84 Å, 6 Pr at 2.96 Å
Cu ×1 at 0.4985 0.5000 0.8320; neighbours 3 Al at 2.80–2.83 Å, 6 Pr at 2.96–2.99 Å
Cu ×1 at 0.0016 0.5000 0.3348; neighbours 3 Al at 2.81–2.85 Å, 6 Pr at 2.96–2.98 Å
Ni ×1 at 0.9998 0.0000 0.9994; neighbours 6 Al at 2.60 Å, 3 Pr at 2.94 Å
Ni ×1 at 0.5003 0.0000 0.5005; neighbours 6 Al at 2.60 Å, 3 Pr at 2.95 Å
Ni ×1 at 0.9996 0.5000 0.6668; neighbours 3 Al at 2.79 Å, 6 Pr at 2.91 Å
Volume 118.7 Å³ per formula unit, formation energy -2.94 eV per formula unit

Cu2Al4O7
Space group F-43m (No. 216), 52 atoms in the conventional cell
Cell: a = 8.413 Å
Al ×16 at 0.6301 0.6301 0.6301; neighbours 4 O at 1.74–1.90 Å
Cu ×4 at 0.0000 0.5000 0.5000
Cu ×4 at 0.2500 0.2500 0.2500; neighbours 6 O at 2.21 Å
O ×4 at 0.5000 0.5000 0.5000; neighbours 4 Al at 1.90 Å
O ×24 at 0.7500 0.5126 0.7500; neighbours 2 Al at 1.74 Å, 1 Cu at 2.21 Å
Volume 148.9 Å³ per formula unit, formation energy -31.02 eV per formula unit

Cu3Al5O12
Space group Cm (No. 8), 80 atoms in the conventional cell
Cell: a = 9.609 Å, b = 5.737 Å, c = 14.062 Å, β = 94.23 °
Al ×2 at 0.8346 0.5000 0.1662; neighbours 6 O at 1.88–1.92 Å
Al ×4 at 0.0824 0.2507 0.1670; neighbours 6 O at 1.86–1.99 Å
Al ×2 at 0.5048 0.5000 0.4984; neighbours 6 O at 1.80–1.92 Å
Al ×2 at 0.3447 0.5000 0.6636; neighbours 6 O at 1.88–1.91 Å
Al ×4 at 0.7616 0.2438 0.4988; neighbours 6 O at 1.82–1.93 Å
Al ×4 at 0.9089 0.7553 0.8383; neighbours 6 O at 1.82–1.99 Å
Al ×2 at 0.6531 0.5000 0.9595; neighbours 4 O at 1.76–1.83 Å
Cu ×2 at 0.3109 0.5000 0.0277; neighbours 4 O at 1.82–2.03 Å
Cu ×2 at 0.9936 0.5000 0.0029; neighbours 6 O at 1.94–2.00 Å
Cu ×2 at 0.0006 0.5000 0.3691; neighbours 4 O at 1.89–1.95 Å
Cu ×2 at 0.6591 0.5000 0.6997; neighbours 4 O at 1.90–1.93 Å
Cu ×2 at 0.6714 0.5000 0.3316; neighbours 6 O at 1.84–1.94 Å
Cu ×2 at 0.0218 0.5000 0.6394; neighbours 4 O at 1.88–1.99 Å
O ×2 at 0.1541 0.5000 0.0990; neighbours 2 Cu at 1.87–1.97 Å, 2 Al at 1.88 Å
O ×2 at 0.0103 0.5000 0.2353; neighbours 3 Al at 1.88 Å, 1 Cu at 1.89 Å
O ×4 at 0.9152 0.7277 0.0917; neighbours 2 Al at 1.86–1.88 Å, 2 Cu at 1.99–2.03 Å
O ×2 at 0.8269 0.5000 0.4273; neighbours 2 Al at 1.91 Å, 2 Cu at 1.91–1.94 Å
O ×4 at 0.7457 0.7098 0.2469; neighbours 1 Cu at 1.87 Å, 2 Al at 1.88–1.90 Å
O ×2 at 0.6618 0.5000 0.0890; neighbours 4 Al at 1.82–1.99 Å
O ×2 at 0.6847 0.5000 0.5672; neighbours 1 Cu at 1.90 Å, 3 Al at 1.92–1.93 Å
O ×4 at 0.0936 0.2175 0.4183; neighbours 2 Al at 1.91 Å, 2 Cu at 1.93–1.95 Å
O ×2 at 0.5229 0.5000 0.2406; neighbours 1 Cu at 1.84 Å, 2 Al at 1.89 Å
O ×4 at 0.9263 0.2188 0.5833; neighbours 3 Al at 1.90–1.92 Å, 1 Cu at 1.99 Å
O ×2 at 0.4869 0.5000 0.7627; neighbours 3 Al at 1.88–1.94 Å, 1 Cu at 1.93 Å
O ×2 at 0.3345 0.5000 0.4356; neighbours 3 Al at 1.80–1.82 Å
O ×2 at 0.3366 0.5000 0.9011; neighbours 1 Cu at 1.82 Å, 2 Al at 1.82 Å
O ×4 at 0.2605 0.7287 0.7402; neighbours 1 Cu at 1.90 Å, 2 Al at 1.91 Å
O ×2 at 0.1872 0.5000 0.5732; neighbours 1 Cu at 1.90 Å, 3 Al at 1.90 Å
O ×4 at 0.0628 0.7446 0.9236; neighbours 2 Al at 1.76–1.84 Å, 1 Cu at 1.94 Å
O ×2 at 0.9590 0.5000 0.7629; neighbours 1 Cu at 1.88 Å, 2 Al at 1.89 Å
O ×2 at 0.8245 0.5000 0.9112; neighbours 3 Al at 1.83–1.99 Å, 1 Cu at 2.00 Å
Volume 193.3 Å³ per formula unit, formation energy -44.14 eV per formula unit


CuAl2 polymorphs (±0.5 kcal/mol)

a) Fm-3m, 47.5 Å³ per formula unit, relative energy 0.0 kcal/mol; a = 5.748 Å
   Al (0.750, 0.250, 0.750): 4 Cu at 2.49 Å, 6 Al at 2.87 Å
   Cu (0.500, 0.000, 0.000): 8 Al at 2.49 Å
b) P4/mmm, 48.1 Å³ per formula unit, relative energy 10.7 kcal/mol; a = 4.114 Å, c = 2.844 Å
   Al (0.000, 0.500, 0.500): 4 Cu at 2.50 Å, 6 Al at 2.84–2.91 Å
   Cu (0.500, 0.500, 0.000): 8 Al at 2.50 Å, 2 Cu at 2.84 Å
c) I4/mcm, 43.9 Å³ per formula unit, relative energy 1.4 kcal/mol; a = 6.027 Å, c = 4.839 Å
   Al (0.158, 0.658, 0.500): 4 Cu at 2.57 Å, 3 Al at 2.70–2.88 Å
   Cu (0.000, 0.000, 0.750): 2 Cu at 2.42 Å, 8 Al at 2.57 Å


Crystal structure (±0.03 eV per atom)

Cu3Al5O12
Space group C2/m (No. 12), 80 atoms in the conventional cell
Cell: a = 9.490 Å, b = 5.738 Å, c = 14.013 Å, β = 101.51 °
Al ×4 at 0.7043 0.0000 0.8301; neighbours 6 O at 1.83–1.94 Å
Al ×4 at 0.8494 0.0000 0.6741; neighbours 6 O at 1.87–1.92 Å
Al ×8 at 0.4550 0.2490 0.8495; neighbours 6 O at 1.81–1.98 Å
Al ×4 at 0.7500 0.2500 0.5000; neighbours 6 O at 1.88–1.91 Å
Cu ×4 at 0.2498 0.0000 0.9833; neighbours 6 O at 1.86–2.12 Å
Cu ×4 at 0.5213 0.0000 0.6343; neighbours 4 O at 1.89–1.95 Å
Cu ×4 at 0.8258 0.0000 0.2930; neighbours 4 O at 1.89–1.94 Å
O ×8 at 0.7744 0.7864 0.7516; neighbours 3 Al at 1.86–1.98 Å, 1 Cu at 1.94 Å
O ×8 at 0.5810 0.2787 0.4047; neighbours 2 Al at 1.88 Å, 1 Cu at 1.89 Å
O ×8 at 0.3519 0.7727 0.0821; neighbours 2 Al at 1.90–1.94 Å, 2 Cu at 1.97–2.01 Å
O ×4 at 0.3892 0.0000 0.9067; neighbours 2 Al at 1.81 Å, 1 Cu at 1.86 Å
O ×4 at 0.6842 0.0000 0.5692; neighbours 3 Al at 1.91–1.92 Å, 1 Cu at 1.95 Å
O ×4 at 0.9851 0.0000 0.2266; neighbours 3 Al at 1.88–1.94 Å, 1 Cu at 1.93 Å
O ×4 at 0.5144 0.0000 0.7701; neighbours 3 Al at 1.83–1.96 Å, 1 Cu at 1.92 Å
O ×4 at 0.7940 0.0000 0.4218; neighbours 1 Cu at 1.89 Å, 2 Al at 1.90 Å
O ×4 at 0.1161 0.0000 0.0880; neighbours 3 Al at 1.86–1.88 Å, 1 Cu at 2.12 Å
Volume 186.9 Å³ per formula unit, formation energy -43.76 eV per formula unit


Mg3Cu4Al2 polymorphs (±1.4 kcal/mol)

a) P-1, 136.1 Å³ per formula unit, energy above the lowest 1.2 kcal/mol
   Mg: 7 to 9 Cu at 2.86–3.04 Å, 3 to 5 Al at 2.94–3.05 Å, 4 Mg at 3.01–3.27 Å
   Al: 4 to 6 Cu at 2.48–2.53 Å, 0 to 2 Al at 2.53 Å, 6 Mg at 2.94–3.05 Å
   Cu: 2 to 4 Al at 2.48–2.53 Å, 2 to 4 Cu at 2.53–2.55 Å, 6 Mg at 2.86–3.04 Å

b) C2/m, 136.0 Å³ per formula unit, energy above the lowest 0.0 kcal/mol
   Mg: 7 to 9 Cu at 2.87–3.06 Å, 4 Mg at 2.96–3.19 Å, 3 to 5 Al at 2.92–3.03 Å
   Al: 4 to 6 Cu at 2.46–2.53 Å, 0 to 2 Al at 2.63 Å, 6 Mg at 2.92–3.03 Å
   Cu: 2 to 4 Al at 2.46–2.53 Å, 2 to 4 Cu at 2.53–2.55 Å, 6 Mg at 2.87–3.06 Å


Crystal structures (±0.05 eV/atom)

### Sr2Cu2AlFeO7
Space group Ima2 (No. 46), 52 atoms in the conventional cell
Cell: a = 22.649 Å, b = 5.330 Å, c = 5.261 Å
Sr ×8 at 0.8520 0.9883 0.4859
Al ×4 at 0.0000 0.5000 0.9799
Fe ×4 at 0.7500 0.4338 0.5295
Cu ×8 at 0.9392 0.0010 0.9792
O ×4 at 0.7500 0.1065 0.3880
O ×8 at 0.9460 0.8212 0.3001
O ×8 at 0.9450 0.1776 0.6561
O ×8 at 0.8279 0.5293 0.4693
Volume 158.8 Å³ per formula unit, formation energy -2.189 eV/atom

### CuAlGeSe4
Space group I-4 (No. 82), 14 atoms in the conventional cell
Cell: a = 5.479 Å, c = 10.572 Å
Al ×2 at 0.0000 0.5000 0.7500
Cu ×2 at 0.5000 0.5000 0.0000
Ge ×2 at 0.0000 0.0000 0.0000
Se ×8 at 0.7406 0.7704 0.8665
Volume 158.7 Å³ per formula unit, formation energy -0.631 eV/atom
Same arrangement of atoms: AgGaSnSe4

### CuAl6H16P4O28
Space group P-1 (No. 2), 55 atoms in the conventional cell
Cell: a = 7.371 Å, b = 7.596 Å, c = 9.855 Å, α = 68.39 °, β = 69.70 °, γ = 65.07 °
Al ×2 at 0.7137 0.8244 0.2487
Al ×2 at 0.2449 0.8152 0.7262
Al ×2 at 0.7553 0.4976 0.7571
Cu ×1 at 0.0000 0.0000 0.0000
P ×2 at 0.6504 0.6146 0.0563
P ×2 at 0.1588 0.6135 0.5408
H ×2 at 0.1295 0.9326 0.2595
H ×2 at 0.8533 0.8502 0.8233
H ×2 at 0.3497 0.8835 0.4067
H ×2 at 0.5963 0.9157 0.6688
H ×2 at 0.8243 0.8358 0.4567
H ×2 at 0.3481 0.8158 0.9483
H ×2 at 0.0134 0.6557 0.0843
H ×2 at 0.5701 0.6968 0.5709
O ×2 at 0.9334 0.6354 0.6129
O ×2 at 0.1975 0.6574 0.3705
O ×2 at 0.7279 0.6449 0.8861
O ×2 at 0.9374 0.9334 0.7995
O ×2 at 0.7650 0.9248 0.3721
O ×2 at 0.2654 0.9147 0.8758
O ×2 at 0.7007 0.5968 0.3959
O ×2 at 0.6713 0.7796 0.0954
O ×2 at 0.0122 0.7205 0.1532
O ×2 at 0.4243 0.9565 0.3152
O ×2 at 0.2137 0.5901 0.8673
O ×2 at 0.5352 0.7070 0.6729
O ×2 at 0.2120 0.7724 0.5661
O ×2 at 0.4238 0.6323 0.0986
Volume 453.0 Å³ per formula unit, formation energy -2.181 eV/atom

### CuAl6H16P4O28
Space group P-1 (No. 2), 55 atoms in the conventional cell
Cell: a = 7.670 Å, b = 7.870 Å, c = 10.202 Å, α = 84.83 °, β = 68.32 °, γ = 61.65 °
Al ×2 at 0.0246 0.7615 0.7715
Al ×2 at 0.5954 0.1455 0.2352
Al ×2 at 0.2720 0.7609 0.2006
Cu ×1 at 0.0000 0.0000 0.0000
P ×2 at 0.6930 0.5947 0.9408
P ×2 at 0.2333 0.0605 0.4121
H ×2 at 0.0878 0.3279 0.7510
H ×2 at 0.7694 0.8636 0.0718
H ×2 at 0.3261 0.4052 0.7545
H ×2 at 0.4084 0.5001 0.3564
H ×2 at 0.2056 0.9304 0.6143
H ×2 at 0.5549 0.9757 0.9056
H ×2 at 0.5153 0.0610 0.8682
H ×2 at 0.1677 0.6322 0.4441
O ×2 at 0.3117 0.8682 0.3352
O ×2 at 0.1355 0.0564 0.5753
O ×2 at 0.5641 0.6306 0.1025
O ×2 at 0.8013 0.9252 0.1307
O ×2 at 0.2771 0.7574 0.7153
O ×2 at 0.8185 0.6569 0.3394
O ×2 at 0.9523 0.7753 0.6213
O ×2 at 0.8580 0.6669 0.9081
O ×2 at 0.8786 0.0108 0.8550
O ×2 at 0.2373 0.4762 0.6992
O ×2 at 0.4683 0.2896 0.1272
O ×2 at 0.2694 0.5735 0.3483
O ×2 at 0.4132 0.1084 0.3802
O ×2 at 0.8001 0.3793 0.8897
Volume 500.8 Å³ per formula unit, formation energy -1.897 eV/atom